## Polymorphs of Ca4N4S (calculated, from a machine-learned potential, ±6 kJ/mol)

A) Pnma, 149.4 Å³ per formula unit, relative energy 24.8 kJ/mol
   Ca: 4 to 6 N at 2.33–2.80 Å, 0 to 1 S at 2.76 Å
   S: 2 N at 1.52 Å, 1 Ca at 2.76 Å
   N: 4 to 6 Ca at 2.33–2.80 Å, 0 to 1 S at 1.52 Å
B) P-1, 146.2 Å³ per formula unit, relative energy 0.0 kJ/mol
   Ca: 4 to 6 N at 2.22–3.16 Å
   S: 3 N at 1.59–1.65 Å
   N: 0 to 1 S at 1.59–1.65 Å, 5 Ca at 2.22–3.16 Å